## Polymorphs of CaB2H3 (computed, ±0.9 kcal/mol)

a) Pmc2_1, 54.1 Å³ per formula unit, energy above the lowest 0.0 kcal/mol
   Ca: 7 to 10 H at 2.14–3.08 Å, 7 to 8 B at 2.62–3.03 Å
   B: 1 to 2 H at 1.24–1.26 Å, 2 B at 1.73–1.83 Å, 3 to 5 Ca at 2.62–3.03 Å
   H: 1 B at 1.24–1.26 Å, 2 to 4 Ca at 2.14–3.08 Å

b) P2_1/c, 52.2 Å³ per formula unit, energy above the lowest 18.6 kcal/mol
   Ca: 7 H at 2.11–2.63 Å, 7 B at 2.48–2.86 Å
   B: 1 to 2 H at 1.22 Å, 2 B at 1.80–1.98 Å, 3 to 4 Ca at 2.48–2.86 Å
   H: 1 B at 1.22 Å, 2 to 3 Ca at 2.11–2.63 Å

---

## Polymorphs of CaB2H4 (±1.1 kcal/mol)

a) P1, 91.6 Å³ per formula unit, relative energy 0.0 kcal/mol; a = 7.391 Å, b = 7.552 Å, c = 8.221 Å, α = 62.9 °, β = 68.2 °, γ = 67.4 °
   Ca: 6 to 9 H at 2.25–3.04 Å, 6 to 8 B at 2.65–3.11 Å
   B: 2 H at 1.21–1.23 Å, 1 B at 1.58 Å, 3 to 4 Ca at 2.65–3.11 Å
   H: 1 B at 1.21–1.23 Å, 1 to 3 Ca at 2.25–3.04 Å
b) Pm, 56.3 Å³ per formula unit, relative energy 1.6 kcal/mol; a = 4.025 Å, b = 3.300 Å, c = 17.023 Å, β = 94.8 °
   Ca: 9 to 11 H at 2.13–2.95 Å, 7 to 9 B at 2.64–3.16 Å
   B: 1 to 3 H at 1.22–1.34 Å, 2 B at 1.84 Å, 3 to 6 Ca at 2.64–3.16 Å
   H: 1 B at 1.22–1.34 Å, 2 to 4 Ca at 2.13–2.95 Å